# Crystal structure (calculated, ±0.03 eV/atom)

Li3MnCPO7
Space group P2_1 (No. 4), 26 atoms in the conventional cell
Cell: a = 4.753 Å, b = 6.534 Å, c = 8.587 Å, β = 91.26 °
Li ×2 at 0.1683 0.0871 0.1226; neighbours 4 O at 1.94–2.01 Å
Li ×2 at 0.6841 0.0644 0.3115; neighbours 4 O at 1.92–1.99 Å
Li ×2 at 0.2715 0.7914 0.3628; neighbours 5 O at 1.97–2.15 Å
Mn ×2 at 0.7044 0.5109 0.2584; neighbours 5 O at 2.10–2.31 Å
P ×2 at 0.1871 0.2879 0.4281; neighbours 4 O at 1.53–1.55 Å
C ×2 at 0.3236 0.7127 0.0221; neighbours 3 O at 1.26–1.30 Å
O ×2 at 0.5694 0.6325 0.0431; neighbours 1 C at 1.29 Å, 1 Li at 1.94 Å, 1 Mn at 2.10 Å
O ×2 at 0.7840 0.2154 0.1189; neighbours 1 C at 1.30 Å, 2 Li at 1.99–2.01 Å, 1 Mn at 2.31 Å
O ×2 at 0.1886 0.7888 0.1330; neighbours 1 C at 1.26 Å, 2 Li at 1.95–2.00 Å
O ×2 at 0.2950 0.4805 0.3479; neighbours 1 P at 1.53 Å, 1 Li at 2.04 Å, 1 Mn at 2.12 Å
O ×2 at 0.2888 0.0995 0.3409; neighbours 1 P at 1.53 Å, 3 Li at 1.92–2.02 Å
O ×2 at 0.7211 0.7845 0.3974; neighbours 1 P at 1.55 Å, 2 Li at 1.98–2.15 Å, 1 Mn at 2.15 Å
O ×2 at 0.8624 0.2944 0.4221; neighbours 1 P at 1.54 Å, 2 Li at 1.96 Å, 1 Mn at 2.12 Å
Volume 133.3 Å³ per formula unit, formation energy -2.341 eV/atom